Crystal structures (calculated, ±0.05 eV/atom)

LaCu4Al
Space group P-6m2 (No. 187), 6 atoms in the conventional cell
Cell: a = 5.327 Å, c = 4.015 Å
La ×1 at 0.0000 0.0000 0.5000; neighbours 3 Al at 3.08 Å, 15 Cu at 3.08–3.34 Å, 2 La at 4.01 Å
Al ×1 at 0.6667 0.3333 0.5000; neighbours 9 Cu at 2.54–3.08 Å, 3 La at 3.08 Å
Cu ×1 at 0.3333 0.6667 0.5000; neighbours 6 Cu at 2.52 Å, 3 Al at 3.08 Å, 3 La at 3.08 Å
Cu ×3 at 0.4989 0.5011 0.0000; neighbours 6 Cu at 2.52–2.68 Å, 2 Al at 2.54 Å, 4 La at 3.34 Å
Volume 98.7 Å³ per formula unit, formation energy -0.200 eV/atom

RbAuO3
Space group Amm2 (No. 38), 10 atoms in the conventional cell
Cell: a = 4.067 Å, b = 5.716 Å, c = 5.868 Å
Rb ×2 at 0.5000 0.5000 0.9968; neighbours 12 O at 2.77–3.02 Å
Au ×2 at 0.0000 0.5000 0.5418; neighbours 6 O at 2.00–2.16 Å
O ×4 at 0.0000 0.7144 0.2396; neighbours 2 Au at 2.00–2.16 Å, 4 Rb at 2.77–3.01 Å
O ×2 at 0.5000 0.5000 0.4824; neighbours 2 Au at 2.06 Å, 4 Rb at 2.85–3.02 Å
Volume 68.2 Å³ per formula unit, formation energy -0.121 eV/atom